# Mixtures of solids and their lowest-energy products at 0 K (computed)

4 AgI + Th = 4 Ag + ThI4   -421 ± 17 kJ/mol
Nd2S3 + ThS2 = Nd2ThS5   -5 ± 18 kJ/mol
3 PbF2 + 2 Ho = 3 Pb + 2 HoF3   -1390 ± 20 kJ/mol